## Polymorphs of V4Ge13O36 (calculated, from a machine-learned potential, ±8 kcal/mol)

a) P2, 533.2 Å³ per formula unit, energy above the lowest 79.5 kcal/mol; a = 4.424 Å, b = 2.851 Å, c = 42.306 Å, β = 92.5 °
   V: 5 O at 1.57–2.04 Å, 2 V at 2.85 Å
   Ge: 6 O at 1.85–1.91 Å, 2 Ge at 2.85 Å
   O: 0 to 2 V at 1.57–2.04 Å, 0 to 1 O at 1.44 Å, 0 to 3 Ge at 1.85–1.91 Å
b) P-1, 509.3 Å³ per formula unit, energy above the lowest 0.0 kcal/mol; a = 2.855 Å, b = 4.406 Å, c = 40.500 Å, α = 88.6 °, β = 89.8 °, γ = 89.9 °
   V: 6 O at 1.57–2.49 Å, 2 V at 2.86 Å
   Ge: 6 O at 1.85–1.95 Å, 2 Ge at 2.86 Å
   O: 0 to 3 V at 1.57–2.49 Å, 0 to 3 Ge at 1.85–1.95 Å

---

## Polymorphs of V4O3F9 (±7 meV/atom)

a) P1, 196.9 Å³ per formula unit, energy above the lowest 6 meV/atom; a = 5.067 Å, b = 5.268 Å, c = 8.834 Å, α = 105.8 °, β = 90.2 °, γ = 118.5 °
   V: 1 to 2 O at 1.63–1.98 Å, 4 to 5 F at 1.90–2.04 Å
   O: 2 V at 1.63–1.98 Å
   F: 2 V at 1.90–2.04 Å
b) P1, 197.4 Å³ per formula unit, energy above the lowest 5 meV/atom; a = 5.067 Å, b = 5.276 Å, c = 17.023 Å, α = 83.2 °, β = 81.7 °, γ = 61.4 °
   V: 4 to 5 F at 1.89–2.04 Å, 1 to 2 O at 1.62–2.00 Å
   O: 2 V at 1.62–2.00 Å
   F: 2 V at 1.89–2.04 Å
c) P1, 197.6 Å³ per formula unit, energy above the lowest 0 meV/atom; a = 5.060 Å, b = 5.261 Å, c = 17.070 Å, α = 88.8 °, β = 81.7 °, γ = 61.7 °
   V: 4 to 5 F at 1.89–2.04 Å, 1 to 2 O at 1.62–2.01 Å
   O: 2 V at 1.62–2.01 Å
   F: 2 V at 1.89–2.04 Å
d) P1, 197.3 Å³ per formula unit, energy above the lowest 6 meV/atom; a = 5.090 Å, b = 5.289 Å, c = 16.913 Å, α = 88.8 °, β = 81.5 °, γ = 61.4 °
   V: 1 to 2 O at 1.61–2.14 Å, 4 to 5 F at 1.89–2.05 Å
   O: 2 V at 1.61–2.14 Å
   F: 2 V at 1.89–2.05 Å
e) P1, 197.2 Å³ per formula unit, energy above the lowest 4 meV/atom; a = 5.083 Å, b = 5.268 Å, c = 16.953 Å, α = 83.5 °, β = 81.6 °, γ = 61.6 °
   V: 4 to 5 F at 1.89–2.04 Å, 1 to 2 O at 1.62–2.00 Å
   O: 2 V at 1.62–2.00 Å
   F: 2 V at 1.89–2.04 Å
f) P1, 199.0 Å³ per formula unit, energy above the lowest 7 meV/atom; a = 5.108 Å, b = 5.296 Å, c = 8.854 Å, α = 106.1 °, β = 90.7 °, γ = 118.6 °
   V: 1 to 2 O at 1.61–2.15 Å, 4 to 5 F at 1.90–2.03 Å
   O: 2 V at 1.61–2.15 Å
   F: 2 V at 1.90–2.03 Å
g) P1, 198.3 Å³ per formula unit, energy above the lowest 6 meV/atom; a = 5.124 Å, b = 5.294 Å, c = 8.773 Å, α = 105.7 °, β = 90.3 °, γ = 118.8 °
   V: 4 to 5 F at 1.89–2.02 Å, 1 to 2 O at 1.62–2.15 Å
   O: 2 V at 1.62–2.15 Å
   F: 2 V at 1.89–2.02 Å
h) P1, 198.2 Å³ per formula unit, energy above the lowest 2 meV/atom; a = 5.119 Å, b = 5.271 Å, c = 8.804 Å, α = 105.8 °, β = 90.3 °, γ = 118.6 °
   V: 4 to 5 F at 1.89–2.04 Å, 1 to 2 O at 1.62–1.99 Å
   O: 2 V at 1.62–1.99 Å
   F: 2 V at 1.89–2.04 Å

---

## Polymorphs of V4O7F5 (±10 kJ/mol)

A) P1, 201.8 Å³ per formula unit, energy above the lowest 2.7 kJ/mol
   V: 3 to 4 O at 1.60–2.29 Å, 2 to 3 F at 1.87–2.07 Å
   O: 2 V at 1.60–2.29 Å
   F: 2 V at 1.87–2.07 Å
B) P1, 198.4 Å³ per formula unit, energy above the lowest 26.5 kJ/mol
   V: 3 to 4 O at 1.60–2.20 Å, 2 to 3 F at 1.91–2.02 Å
   O: 2 V at 1.60–2.20 Å
   F: 2 V at 1.91–2.02 Å
C) P1, 197.3 Å³ per formula unit, energy above the lowest 0.0 kJ/mol
   V: 3 to 4 O at 1.60–2.26 Å, 2 to 3 F at 1.85–2.12 Å
   O: 2 V at 1.60–2.26 Å
   F: 2 V at 1.85–2.12 Å
D) P1, 194.2 Å³ per formula unit, energy above the lowest 18.7 kJ/mol
   V: 3 to 4 O at 1.60–2.29 Å, 2 to 3 F at 1.90–2.02 Å
   O: 2 V at 1.60–2.29 Å
   F: 2 V at 1.90–2.02 Å

---

## Polymorphs of V4OF11

A) P1, 198.9 Å³ per formula unit, energy above the lowest 2.0 kJ/mol; a = 5.086 Å, b = 5.328 Å, c = 16.879 Å, α = 83.4 °, β = 81.5 °, γ = 61.7 °
   V: 0 to 1 O at 1.62–2.00 Å, 5 to 6 F at 1.89–2.04 Å
   O: 2 V at 1.62–2.00 Å
   F: 2 V at 1.89–2.04 Å
B) P-1, 198.8 Å³ per formula unit, energy above the lowest 1.3 kJ/mol; a = 5.100 Å, b = 5.316 Å, c = 16.848 Å, α = 83.7 °, β = 81.6 °, γ = 61.7 °
   V: 5 to 6 F at 1.90–2.03 Å, 0 to 1 O at 1.63–1.99 Å
   O: 2 V at 1.63–1.99 Å
   F: 2 V at 1.90–2.03 Å
C) C2, 198.7 Å³ per formula unit, energy above the lowest 3.1 kJ/mol; a = 9.381 Å, b = 5.086 Å, c = 17.095 Å, β = 102.9 °
   V: 0 to 1 O at 1.63–1.99 Å, 5 to 6 F at 1.90–2.02 Å
   O: 2 V at 1.63–1.99 Å
   F: 2 V at 1.90–2.02 Å
D) P-1, 198.6 Å³ per formula unit, energy above the lowest 0.0 kJ/mol; a = 5.071 Å, b = 5.313 Å, c = 16.918 Å, α = 88.5 °, β = 81.4 °, γ = 61.9 °
   V: 4 to 6 F at 1.90–2.04 Å, 0 to 2 O at 1.62–2.00 Å
   O: 2 V at 1.62–2.00 Å
   F: 2 V at 1.90–2.04 Å